Rb4N2O7 polymorphs (computed, ±8 kJ/mol)

1) Cm, 262.8 Å³ per formula unit, relative energy 0.0 kJ/mol
   Rb: 7 to 8 O at 2.82–3.76 Å
   N: 2 to 3 O at 1.25 Å
   O: 3 to 6 Rb at 2.82–3.76 Å, 0 to 1 N at 1.25 Å

2) P1, 272.7 Å³ per formula unit, relative energy 230.5 kJ/mol
   Rb: 5 to 8 O at 2.79–3.54 Å
   N: 2 O at 1.23–1.32 Å
   O: 3 to 6 Rb at 2.79–3.54 Å, 0 to 1 N at 1.23–1.32 Å, 0 to 1 O at 1.40 Å